Mixtures of solids and their lowest-energy products at 0 K (calculated)

WF6 + Tc: no products of lower energy found
SnTe + Cd → Sn + CdTe   -11 ± 3 kcal/mol
Ce2S3 + Ho → 2 CeS + HoS   -40 ± 5 kcal/mol

---

CeF4 + ErF3: no products of lower energy found
12 SmBr3 + 5 Dy -> 5 DyBr2 + 2 Sm6Br13   -315 ± 18 kcal/mol
WBr6 + PaBr5: no products of lower energy found

---

Ir2S3 + Pr2S3: no products of lower energy found
FeCl3 + MoCl4: no products of lower energy found
4 CeO2 + 2 As2O5 → O2 + 4 CeAsO4   -56 ± 50 kJ/mol
Pr2O3 + 2 Sm → 2 Pr + Sm2O3   -20 ± 13 kJ/mol